Crystal structures (computed, ±0.7 kcal/mol per atom)

### Na4ScTa3Si4P2O24
Space group P1 (No. 1), 114 atoms in the conventional cell
Cell: a = 8.829 Å, b = 8.836 Å, c = 22.147 Å, α = 90.22 °, β = 90.11 °, γ = 119.92 °
Na: neighbours 5 to 9 O at 2.27–3.03 Å
Sc: neighbours 6 O at 1.99–2.22 Å
Ta: neighbours 6 O at 1.88–2.14 Å
Si: neighbours 4 O at 1.57–1.67 Å
P: neighbours 4 O at 1.49–1.57 Å
O: neighbours 0 to 1 P at 1.49–1.57 Å, 0 to 1 Sc at 1.99–2.22 Å, 0 to 3 Na at 2.27–3.03 Å, 0 to 1 Si at 1.57–1.67 Å, 0 to 1 Ta at 1.88–2.14 Å
Volume 499.2 Å³ per formula unit, formation energy -2610 kcal/mol

---

### NaScTa3SiP5O24
Space group P1 (No. 1), 105 atoms in the conventional cell
Cell: a = 8.682 Å, b = 8.687 Å, c = 22.277 Å, α = 89.76 °, β = 89.91 °, γ = 60.05 °
Na: neighbours 6 O at 2.33–2.72 Å
Sc: neighbours 6 O at 1.98–2.14 Å
Ta: neighbours 6 O at 1.87–2.05 Å
Si: neighbours 4 O at 1.57–1.64 Å
P: neighbours 4 O at 1.49–1.57 Å
O: neighbours 0 to 1 P at 1.49–1.57 Å, 0 to 1 Ta at 1.87–2.05 Å, 0 to 1 Si at 1.57–1.64 Å, 0 to 1 Sc at 1.98–2.14 Å, 0 to 1 Na at 2.33–2.72 Å
Volume 485.3 Å³ per formula unit, formation energy -2348 kcal/mol

Crystal structures (±0.03 eV/atom)

Na3ScTa3Si3P3O24
Space group P1 (No. 1), 111 atoms in the conventional cell
Cell: a = 8.767 Å, b = 8.793 Å, c = 22.105 Å, α = 89.70 °, β = 89.77 °, γ = 60.11 °
Na: neighbours 6 to 8 O at 2.28–2.90 Å
Sc: neighbours 6 O at 1.95–2.18 Å
Ta: neighbours 6 O at 1.87–2.12 Å
Si: neighbours 4 O at 1.55–1.67 Å
P: neighbours 4 O at 1.49–1.57 Å
O: neighbours 0 to 1 P at 1.49–1.57 Å, 0 to 1 Sc at 1.95–2.18 Å, 0 to 3 Na at 2.28–2.90 Å, 0 to 1 Si at 1.55–1.67 Å, 0 to 1 Ta at 1.87–2.12 Å
Volume 492.5 Å³ per formula unit, formation energy -2.960 eV/atom

Na3Sc2Ta2SiP5O24
Space group P1 (No. 1), 111 atoms in the conventional cell
Cell: a = 8.747 Å, b = 8.768 Å, c = 22.055 Å, α = 90.12 °, β = 90.26 °, γ = 119.89 °
Na: neighbours 6 to 8 O at 2.28–3.04 Å
Sc: neighbours 6 O at 1.94–2.14 Å
Ta: neighbours 6 O at 1.86–2.07 Å
Si: neighbours 4 O at 1.57–1.69 Å
P: neighbours 4 O at 1.48–1.59 Å
O: neighbours 0 to 1 P at 1.48–1.59 Å, 0 to 1 Ta at 1.86–2.07 Å, 0 to 2 Na at 2.28–3.04 Å, 0 to 1 Si at 1.57–1.69 Å, 0 to 1 Sc at 1.94–2.14 Å
Volume 488.9 Å³ per formula unit, formation energy -2.932 eV/atom

Na2ScTaSiP2O12
Space group Cc (No. 9), 228 atoms in the conventional cell
Cell: a = 15.238 Å, b = 8.855 Å, c = 22.026 Å, β = 90.37 °
Na ×4 at 0.3243 0.3172 0.7572
Na ×4 at 0.6581 0.3014 0.4109
Na ×4 at 0.3481 0.3394 0.0771
Na ×4 at 0.5025 0.4797 0.5047
Na ×4 at 0.3223 0.0021 0.1691
Na ×4 at 0.6657 0.0419 0.8374
Sc ×4 at 0.0028 0.0001 0.6456
Sc ×4 at 0.3298 0.9995 0.3117
Sc ×4 at 0.6674 0.0045 0.9790
Ta ×4 at 0.5004 0.4947 0.3539
Ta ×4 at 0.3367 0.0007 0.0209
Ta ×4 at 0.6669 0.9920 0.6874
Si ×4 at 0.6452 0.6559 0.7524
Si ×4 at 0.3359 0.7013 0.4160
Si ×4 at 0.8128 0.1530 0.0853
P ×4 at 0.3542 0.6520 0.7435
P ×4 at 0.5051 0.2149 0.7507
P ×4 at 0.1853 0.1378 0.4151
P ×4 at 0.4770 0.1465 0.4159
P ×4 at 0.5189 0.1434 0.0822
P ×4 at 0.6679 0.7115 0.0787
O ×4 at 0.3951 0.6140 0.6837
O ×4 at 0.4795 0.3154 0.6986
O ×4 at 0.5878 0.5961 0.6983
O ×4 at 0.5937 0.3796 0.3169
O ×4 at 0.5195 0.6796 0.3078
O ×4 at 0.9094 0.9227 0.2973
O ×4 at 0.2301 0.1081 0.3560
O ×4 at 0.3222 0.8077 0.3586
O ×4 at 0.4239 0.0984 0.3627
O ×4 at 0.4253 0.8930 0.9754
O ×4 at 0.3490 0.1915 0.9777
O ×4 at 0.2398 0.9368 0.9680
O ×4 at 0.5657 0.0928 0.0269
O ×4 at 0.6556 0.7869 0.0178
O ×4 at 0.7585 0.0650 0.0353
O ×4 at 0.7575 0.8793 0.6501
O ×4 at 0.6812 0.1686 0.6301
O ×4 at 0.5687 0.9157 0.6402
O ×4 at 0.9087 0.9178 0.5862
O ×4 at 0.5936 0.3947 0.5908
O ×4 at 0.5053 0.6875 0.5839
O ×4 at 0.0966 0.0507 0.4169
O ×4 at 0.4240 0.5970 0.4094
O ×4 at 0.4864 0.3217 0.4153
O ×4 at 0.2443 0.9032 0.2505
O ×4 at 0.4308 0.8934 0.2616
O ×4 at 0.3433 0.1814 0.2511
O ×4 at 0.4260 0.0688 0.0840
O ×4 at 0.2564 0.1225 0.0785
O ×4 at 0.3145 0.8364 0.0764
O ×4 at 0.5681 0.9204 0.9166
O ×4 at 0.7506 0.9035 0.9193
O ×4 at 0.6707 0.1970 0.9248
O ×4 at 0.7640 0.0699 0.7476
O ×4 at 0.5923 0.1315 0.7411
O ×4 at 0.6520 0.8444 0.7498
Volume 247.6 Å³ per formula unit, formation energy -2.943 eV/atom

Na6Sc3TaSi2P4O24
Space group P1 (No. 1), 40 atoms in the conventional cell
Cell: a = 8.907 Å, b = 8.908 Å, c = 8.920 Å, α = 119.81 °, β = 90.66 °, γ = 119.25 °
Na ×1 at 0.9999 0.4932 0.4948
Na ×1 at 0.5084 0.4882 0.0008
Na ×1 at 0.5887 0.9771 0.2606
Na ×1 at 0.3811 0.0033 0.7610
Na ×1 at 0.1211 0.3742 0.1059
Na ×1 at 0.8997 0.6374 0.8897
Sc ×1 at 0.8556 0.2114 0.6496
Sc ×1 at 0.1472 0.7945 0.3538
Sc ×1 at 0.3513 0.2070 0.1517
Ta ×1 at 0.6488 0.7953 0.8500
Si ×1 at 0.2516 0.7053 0.9533
Si ×1 at 0.7561 0.3086 0.0457
P ×1 at 0.9596 0.0143 0.2458
P ×1 at 0.0364 0.9855 0.7482
P ×1 at 0.5350 0.2907 0.5556
P ×1 at 0.4612 0.7100 0.4502
O ×1 at 0.7143 0.3057 0.5542
O ×1 at 0.4395 0.7127 0.9259
O ×1 at 0.2860 0.7002 0.4628
O ×1 at 0.5740 0.2966 0.0699
O ×1 at 0.0139 0.8903 0.2745
O ×1 at 0.1013 0.1512 0.1976
O ×1 at 0.9713 0.0932 0.7071
O ×1 at 0.8865 0.8518 0.8015
O ×1 at 0.0807 0.5064 0.7701
O ×1 at 0.5805 0.4944 0.7378
O ×1 at 0.9354 0.4826 0.2253
O ×1 at 0.4239 0.5206 0.2690
O ×1 at 0.2445 0.7116 0.1383
O ×1 at 0.4663 0.2777 0.3912
O ×1 at 0.7850 0.3213 0.8743
O ×1 at 0.5294 0.7117 0.6155
O ×1 at 0.2754 0.9104 0.9845
O ×1 at 0.3907 0.1014 0.5520
O ×1 at 0.7218 0.0752 0.9785
O ×1 at 0.6090 0.9112 0.4762
O ×1 at 0.9119 0.1424 0.3999
O ×1 at 0.7753 0.8396 0.0759
O ×1 at 0.0660 0.8373 0.5897
O ×1 at 0.2159 0.1586 0.9115
Volume 504.6 Å³ per formula unit, formation energy -2.986 eV/atom